Crystal structure (computed, machine-learned potential, ±0.05 eV/atom)

### Ca7InN4
Space group Pbam (No. 55), 24 atoms in the conventional cell
Cell: a = 11.629 Å, b = 12.031 Å, c = 3.603 Å
Ca ×4 at 0.2661 0.3268 0.5000; neighbours 3 N at 2.34–2.39 Å
Ca ×2 at 0.5000 0.5000 0.5000; neighbours 6 N at 2.61–2.65 Å
Ca ×4 at 0.2335 0.0696 0.0000; neighbours 3 N at 2.40 Å
Ca ×4 at 0.0233 0.2335 0.0000; neighbours 3 N at 2.37–2.41 Å
In ×2 at 0.0000 0.5000 0.5000
N ×4 at 0.3712 0.3975 0.0000; neighbours 6 Ca at 2.34–2.65 Å
N ×4 at 0.1430 0.1676 0.5000; neighbours 6 Ca at 2.39–2.61 Å
Volume 252.1 Å³ per formula unit, formation energy -0.784 eV/atom

* * *

Crystal structures

### Ca3InN3
Space group P6_3/m (No. 176), 14 atoms in the conventional cell
Cell: a = 7.413 Å, c = 5.043 Å
Ca ×6 at 0.9350 0.6602 0.2500
In ×2 at 0.6667 0.3333 0.7500
N ×6 at 0.9348 0.6302 0.7500
Volume 120.0 Å³ per formula unit, formation energy −0.635 eV/atom

### Ca19In8N7
Space group Fm-3m (No. 225), 136 atoms in the conventional cell
Cell: a = 14.644 Å
Ca ×48 at 0.1641 0.0000 0.3359
Ca ×24 at 0.5000 0.6662 0.0000
Ca ×4 at 0.0000 0.0000 0.5000
In ×32 at 0.3245 0.3245 0.1755
N ×24 at 0.5000 0.1743 0.0000
N ×4 at 0.5000 0.5000 0.0000
Volume 785.1 Å³ per formula unit, formation energy −0.737 eV/atom

### NaCa2In
Space group Fm-3m (No. 225), 16 atoms in the conventional cell
Cell: a = 7.867 Å
Na ×4 at 0.0000 0.0000 0.5000
Ca ×8 at 0.7500 0.7500 0.7500
In ×4 at 0.0000 0.0000 0.0000
Volume 121.7 Å³ per formula unit, formation energy −0.273 eV/atom

### Na7CaIn3P6O24
Space group P1 (No. 1), 123 atoms in the conventional cell
Cell: a = 9.013 Å, b = 9.026 Å, c = 21.845 Å, α = 88.97 °, β = 89.34 °, γ = 60.15 °
Na: neighbours 6 to 9 O at 2.25–3.00 Å
Ca: neighbours 6 to 7 O at 2.21–2.70 Å
In: neighbours 6 O at 2.06–2.25 Å
P: neighbours 4 O at 1.50–1.57 Å
O: neighbours 1 P at 1.50–1.57 Å, 0 to 1 Ca at 2.21–2.70 Å, 1 to 3 Na at 2.25–3.00 Å, 0 to 1 In at 2.06–2.25 Å
Volume 513.7 Å³ per formula unit, formation energy −2.544 eV/atom

### Na3Ca2In2PS5O24
Space group P1 (No. 1), 111 atoms in the conventional cell
Cell: a = 8.862 Å, b = 8.869 Å, c = 22.510 Å, α = 90.23 °, β = 90.26 °, γ = 119.67 °
Na: neighbours 6 to 8 O at 2.27–3.05 Å
Ca: neighbours 6 to 7 O at 2.21–3.11 Å
In: neighbours 6 O at 2.01–2.21 Å
P: neighbours 4 O at 1.51–1.57 Å
S: neighbours 4 O at 1.44–1.49 Å
O: neighbours 0 to 1 S at 1.44–1.49 Å, 0 to 1 In at 2.01–2.21 Å, 0 to 2 Na at 2.27–3.05 Å, 0 to 1 P at 1.51–1.57 Å, 0 to 2 Ca at 2.21–3.11 Å
Volume 512.4 Å³ per formula unit, formation energy −2.144 eV/atom

### NaCaIn3S6O24
Space group P3 (No. 143), 105 atoms in the conventional cell
Cell: a = 8.504 Å, c = 23.230 Å
Na ×1 at 0.6667 0.3333 0.0077
Na ×1 at 0.3333 0.6667 0.8282
Na ×1 at 0.3333 0.6667 0.3317
Ca ×1 at 0.6667 0.3333 0.3606
Ca ×1 at 0.6667 0.3333 0.8621
Ca ×1 at 0.3333 0.6667 0.9757
In ×1 at 0.6667 0.3333 0.6574
In ×1 at 0.6667 0.3333 0.1528
In ×1 at 0.3333 0.6667 0.6740
In ×1 at 0.3333 0.6667 0.1844
In ×1 at 0.3333 0.6667 0.4798
In ×1 at 0.0000 0.0000 0.0163
In ×1 at 0.0000 0.0000 0.5207
In ×1 at 0.0000 0.0000 0.3141
In ×1 at 0.0000 0.0000 0.8106
S ×3 at 0.9697 0.3432 0.2523
S ×3 at 0.9704 0.6281 0.7512
S ×3 at 0.6223 0.6578 0.5816
S ×3 at 0.6309 0.9692 0.0839
S ×3 at 0.2911 0.0012 0.9153
S ×3 at 0.2691 0.2950 0.4158
O ×3 at 0.9079 0.4108 0.2992
O ×3 at 0.8992 0.5317 0.8047
O ×3 at 0.4308 0.2593 0.7067
O ×3 at 0.4600 0.1130 0.1972
O ×3 at 0.5689 0.7543 0.6230
O ×3 at 0.5460 0.8774 0.1382
O ×3 at 0.0950 0.5982 0.0364
O ×3 at 0.1036 0.4837 0.5284
O ×3 at 0.1519 0.9265 0.9610
O ×3 at 0.1653 0.2294 0.4696
O ×3 at 0.7642 0.9086 0.3661
O ×3 at 0.8165 0.7812 0.8622
O ×3 at 0.7623 0.1643 0.4108
O ×3 at 0.7268 0.5537 0.9338
O ×3 at 0.5850 0.4829 0.6049
O ×3 at 0.7015 0.1669 0.0909
O ×3 at 0.4078 0.5239 0.7325
O ×3 at 0.2914 0.8304 0.2465
O ×3 at 0.3455 0.8663 0.9034
O ×3 at 0.3586 0.4963 0.4168
O ×3 at 0.0586 0.8440 0.0739
O ×3 at 0.9538 0.1826 0.5704
O ×3 at 0.9257 0.1547 0.2619
O ×3 at 0.0507 0.8256 0.7584
Volume 485.0 Å³ per formula unit, formation energy −1.867 eV/atom

### NaCaInS3O12
Space group R3c (No. 161), 108 atoms in the conventional cell
Cell: a = 8.691 Å, c = 22.995 Å
Na ×6 at 0.6667 0.3333 0.8334
Ca ×6 at 0.6667 0.3333 0.6919
In ×6 at 0.6667 0.3333 0.9809
S ×18 at 0.6173 0.6485 0.9170
O ×18 at 0.5014 0.6084 0.9665
O ×18 at 0.7726 0.9602 0.6950
O ×18 at 0.7219 0.1603 0.7550
O ×18 at 0.6802 0.5174 0.9145
Volume 250.7 Å³ per formula unit, formation energy −2.021 eV/atom

### Na3Ca3InS6O24
Space group P1 (No. 1), 111 atoms in the conventional cell
Cell: a = 8.691 Å, b = 8.881 Å, c = 22.460 Å, α = 88.79 °, β = 88.43 °, γ = 61.63 °
Na: neighbours 4 to 8 O at 2.21–3.02 Å
Ca: neighbours 6 to 8 O at 2.20–3.07 Å
In: neighbours 6 O at 2.09–2.19 Å
S: neighbours 4 O at 1.44–1.51 Å
O: neighbours 1 S at 1.44–1.51 Å, 0 to 2 Ca at 2.20–3.07 Å, 0 to 2 Na at 2.21–3.02 Å, 0 to 1 In at 2.09–2.19 Å
Volume 508.2 Å³ per formula unit, formation energy −2.178 eV/atom